Relaxed crystal structures (computed, ±0.05 eV per atom)

### KLiWO4
Space group P2_1/c (No. 14), 84 atoms in the conventional cell
Cell: a = 9.329 Å, b = 8.940 Å, c = 18.792 Å, β = 119.51 °
K ×4 at 0.6773 0.9629 0.9121; neighbours 6 O at 2.65–2.84 Å
K ×4 at 0.0082 0.5155 0.7481; neighbours 11 O at 2.84–3.53 Å
K ×4 at 0.6559 0.5420 0.9269; neighbours 6 O at 2.65–2.85 Å
Li ×4 at 0.0266 0.1622 0.5901; neighbours 4 O at 1.93–1.94 Å
Li ×4 at 0.6785 0.6653 0.5784; neighbours 4 O at 1.93 Å
Li ×4 at 0.3418 0.6622 0.7600; neighbours 4 O at 1.93–1.94 Å
W ×4 at 0.3006 0.7870 0.9158; neighbours 4 O at 1.77 Å
W ×4 at 0.0245 0.7824 0.5952; neighbours 4 O at 1.77 Å
W ×4 at 0.3369 0.2713 0.7641; neighbours 4 O at 1.78 Å
O ×4 at 0.2291 0.7620 0.8099; neighbours 1 W at 1.77 Å, 1 Li at 1.94 Å, 2 K at 2.84–2.97 Å
O ×4 at 0.5191 0.7662 0.9706; neighbours 1 W at 1.78 Å, 1 Li at 1.93 Å, 2 K at 2.71–2.84 Å
O ×4 at 0.1806 0.6451 0.6458; neighbours 1 W at 1.78 Å, 1 Li at 1.93 Å, 2 K at 2.65–3.27 Å
O ×4 at 0.9159 0.7487 0.9874; neighbours 1 W at 1.78 Å, 1 Li at 1.94 Å, 2 K at 2.74–2.81 Å
O ×4 at 0.2083 0.6525 0.9505; neighbours 1 W at 1.78 Å, 1 Li at 1.94 Å, 2 K at 2.66–3.53 Å
O ×4 at 0.5579 0.7402 0.7921; neighbours 1 W at 1.78 Å, 1 Li at 1.93 Å, 2 K at 2.80–2.85 Å
O ×4 at 0.1219 0.2495 0.6976; neighbours 1 W at 1.78 Å, 1 Li at 1.93 Å, 2 K at 2.85–2.94 Å
O ×4 at 0.5907 0.6458 0.6517; neighbours 1 W at 1.78 Å, 1 Li at 1.93 Å, 1 K at 2.72 Å
O ×4 at 0.1163 0.9621 0.6148; neighbours 1 W at 1.77 Å, 1 Li at 1.93 Å, 2 K at 2.70–3.34 Å
O ×4 at 0.3705 0.4583 0.8010; neighbours 1 W at 1.78 Å, 1 Li at 1.94 Å, 2 K at 2.65–3.06 Å
O ×4 at 0.8823 0.7773 0.6323; neighbours 1 W at 1.78 Å, 1 Li at 1.94 Å, 2 K at 2.89–3.01 Å
O ×4 at 0.7547 0.4691 0.5685; neighbours 1 W at 1.78 Å, 1 Li at 1.94 Å, 2 K at 2.73–3.05 Å
Volume 113.7 Å³ per formula unit, formation energy -16.55 eV per formula unit

---

### KLiWO3
Space group R3m (No. 160), 18 atoms in the conventional cell
Cell: a = 5.468 Å, c = 7.812 Å
K ×3 at 0.6667 0.3333 0.7658; neighbours 9 O at 2.53–2.81 Å
Li ×3 at 0.6667 0.3333 0.0516; neighbours 3 O at 1.85 Å
W ×3 at 0.6667 0.3333 0.3563; neighbours 6 O at 2.02–2.07 Å
O ×9 at 0.0050 0.5025 0.5144; neighbours 1 Li at 1.85 Å, 2 W at 2.02–2.07 Å, 3 K at 2.53–2.81 Å
Volume 67.4 Å³ per formula unit, formation energy -10.42 eV per formula unit

---

### K2Li14Zr3O14
Space group Immm (No. 71), 66 atoms in the conventional cell
Cell: a = 7.230 Å, b = 7.747 Å, c = 12.418 Å
K ×4 at 0.7621 0.0000 0.0000; neighbours 10 O at 2.96–3.41 Å
Li ×16 at 0.2733 0.3408 0.8644; neighbours 4 O at 1.93–2.09 Å
Li ×4 at 0.0000 0.8456 0.5000; neighbours 4 O at 1.92–1.95 Å
Li ×8 at 0.0000 0.1415 0.7710; neighbours 4 O at 1.87–2.11 Å
Zr ×2 at 0.5000 0.0000 0.5000; neighbours 6 O at 2.08–2.11 Å
Zr ×4 at 0.5000 0.0000 0.7719; neighbours 6 O at 2.03–2.27 Å
O ×8 at 0.0000 0.6795 0.8720; neighbours 3 Li at 1.87–1.98 Å, 2 Zr at 2.11–2.27 Å, 2 K at 3.41 Å
O ×8 at 0.0000 0.2911 0.6290; neighbours 4 Li at 1.92–2.11 Å, 1 Zr at 2.03 Å, 2 K at 2.96 Å
O ×8 at 0.2860 0.5000 0.7448; neighbours 4 Li at 1.91–1.93 Å, 1 Zr at 2.08 Å, 1 K at 3.04 Å
O ×4 at 0.7125 0.5000 0.0000; neighbours 6 Li at 1.95–2.09 Å, 1 Zr at 2.08 Å
Volume 347.7 Å³ per formula unit, formation energy -84.64 eV per formula unit

---

### K3LiPb4
Space group Cmcm (No. 63), 32 atoms in the conventional cell
Cell: a = 6.835 Å, b = 15.764 Å, c = 10.237 Å
K ×4 at 0.0000 0.2803 0.7500; neighbours 10 Pb at 3.68–4.31 Å, 6 K at 3.98–4.36 Å
K ×8 at 0.5000 0.3867 0.5421; neighbours 7 Pb at 3.44–3.84 Å, 5 K at 3.68–4.36 Å, 2 Li at 3.88 Å
Li ×4 at 0.5000 0.0000 0.5000; neighbours 6 Pb at 2.91–3.07 Å, 4 K at 3.88 Å
Pb ×8 at 0.7342 0.0343 0.7500; neighbours 2 Li at 3.07 Å, 4 Pb at 3.09–3.63 Å, 6 K at 3.64–4.31 Å
Pb ×8 at 0.5000 0.1721 0.6019; neighbours 1 Li at 2.91 Å, 3 Pb at 3.03–3.09 Å, 6 K at 3.44–4.11 Å
Volume 275.8 Å³ per formula unit, formation energy -2.42 eV per formula unit

---

### KLiS
Space group P4/nmm (No. 129), 6 atoms in the conventional cell, origin choice 2
Cell: a = 4.276 Å, c = 6.883 Å
K ×2 at 0.2500 0.2500 0.6590; neighbours 6 S at 3.20–3.65 Å
Li ×2 at 0.2500 0.7500 0.0000; neighbours 4 S at 2.51 Å
S ×2 at 0.2500 0.2500 0.1897; neighbours 4 Li at 2.51 Å, 6 K at 3.20–3.65 Å
Volume 62.9 Å³ per formula unit, formation energy -4.33 eV per formula unit
Same arrangement of atoms: CsNaS, BaHI, RbNaO, RbNaS

---

### KLiZnS2
Space group I-4m2 (No. 119), 10 atoms in the conventional cell
Cell: a = 3.921 Å, c = 13.088 Å
K ×2 at 0.5000 0.0000 0.7500; neighbours 8 S at 3.37 Å
Li ×2 at 0.0000 0.0000 0.5000; neighbours 4 S at 2.38 Å
Zn ×2 at 0.5000 0.5000 0.5000; neighbours 4 S at 2.38 Å
S ×4 at 0.5000 0.0000 0.3966; neighbours 2 Zn at 2.38 Å, 2 Li at 2.38 Å, 4 K at 3.37 Å
Volume 100.6 Å³ per formula unit, formation energy -6.72 eV per formula unit
Same arrangement of atoms: KLiMnS2, KCuFeSe2, RbCuMnS2, CsCuFeS2

---

### K2LiSn4
Space group C2/c (No. 15), 224 atoms in the conventional cell
Cell: a = 21.888 Å, b = 21.904 Å, c = 18.761 Å, β = 125.53 °
K ×4 at 0.0000 0.1210 0.7500; neighbours 6 Sn at 3.43–3.92 Å, 2 Li at 3.87 Å, 5 K at 4.15–5.07 Å
K ×8 at 0.1677 0.2398 0.3656; neighbours 7 Sn at 3.65–4.01 Å, 5 K at 4.08–4.43 Å, 1 Li at 4.09 Å
K ×8 at 0.2518 0.6155 0.2499; neighbours 6 Sn at 3.46–3.94 Å, 2 Li at 3.93–3.97 Å, 4 K at 4.17–4.43 Å
K ×8 at 0.2365 0.6332 0.7581; neighbours 7 Sn at 3.46–3.88 Å, 2 Li at 3.79–4.09 Å, 4 K at 4.07–4.67 Å
K ×8 at 0.9487 0.4823 0.8729; neighbours 7 Sn at 3.67–3.97 Å, 5 K at 3.99–4.67 Å, 1 Li at 4.01 Å
K ×8 at 0.4242 0.5155 0.8678; neighbours 7 Sn at 3.62–4.27 Å, 5 K at 4.12–4.45 Å, 1 Li at 4.12 Å
K ×4 at 0.0000 0.6113 0.7500; neighbours 6 Sn at 3.54–3.72 Å, 2 Li at 3.87 Å, 4 K at 4.19–4.42 Å
K ×4 at 0.0000 0.6475 0.2500; neighbours 6 Sn at 3.56–3.65 Å, 2 Li at 3.94 Å, 5 K at 4.20–5.07 Å
K ×4 at 0.0000 0.1129 0.2500; neighbours 8 Sn at 3.45–4.02 Å, 2 Li at 3.83 Å, 4 K at 4.08–4.45 Å
K ×8 at 0.2003 0.7614 0.3676; neighbours 8 Sn at 3.68–4.05 Å, 1 Li at 4.04 Å, 5 K at 4.07–4.41 Å
Li ×8 at 0.8978 0.6473 0.5038; neighbours 6 Sn at 2.85–3.12 Å, 2 K at 3.87–3.97 Å
Li ×8 at 0.6472 0.3976 0.9978; neighbours 6 Sn at 2.87–3.00 Å, 4 K at 3.79–4.12 Å
Li ×8 at 0.1464 0.3949 0.9991; neighbours 6 Sn at 2.86–3.01 Å, 4 K at 3.94–4.09 Å
Li ×8 at 0.0995 0.8555 0.4986; neighbours 6 Sn at 2.85–3.14 Å, 2 K at 3.87–3.93 Å
Sn ×8 at 0.0770 0.3160 0.6270; neighbours 1 Li at 2.92 Å, 4 Sn at 2.94–3.04 Å, 4 K at 3.46–4.05 Å
Sn ×8 at 0.7051 0.5592 0.8641; neighbours 1 Li at 2.91 Å, 4 Sn at 2.97–3.03 Å, 4 K at 3.60–3.93 Å
Sn ×8 at 0.0491 0.3538 0.0549; neighbours 2 Li at 2.86–3.01 Å, 4 Sn at 2.98–3.04 Å, 3 K at 3.64–3.96 Å
Sn ×8 at 0.8693 0.2362 0.3704; neighbours 1 Li at 2.93 Å, 4 Sn at 2.95–3.03 Å, 4 K at 3.46–4.01 Å
Sn ×8 at 0.1952 0.5998 0.9295; neighbours 2 Li at 2.88–3.12 Å, 4 Sn at 2.99–3.03 Å, 3 K at 3.60–3.88 Å
Sn ×8 at 0.0772 0.2696 0.9479; neighbours 2 Li at 2.85–3.01 Å, 4 Sn at 2.98–3.05 Å, 3 K at 3.56–4.02 Å
Sn ×8 at 0.7428 0.6077 0.0366; neighbours 2 Li at 2.87–2.90 Å, 4 Sn at 2.97–3.03 Å, 3 K at 3.68–3.96 Å
Sn ×8 at 0.1246 0.5229 0.3621; neighbours 1 Li at 2.94 Å, 4 Sn at 2.96–3.02 Å, 4 K at 3.56–3.97 Å
Sn ×8 at 0.0566 0.1837 0.6296; neighbours 4 Sn at 2.94–3.05 Å, 1 Li at 2.94 Å, 4 K at 3.43–3.88 Å
Sn ×8 at 0.6874 0.5736 0.3805; neighbours 1 Li at 2.87 Å, 4 Sn at 2.97–3.02 Å, 4 K at 3.45–4.27 Å
Sn ×8 at 0.2661 0.5049 0.8816; neighbours 1 Li at 2.88 Å, 4 Sn at 2.96–3.03 Å, 3 K at 3.46–3.62 Å
Sn ×8 at 0.1313 0.7719 0.0494; neighbours 2 Li at 2.85–3.00 Å, 4 Sn at 2.96–3.04 Å, 3 K at 3.69–3.97 Å
Sn ×8 at 0.0004 0.7385 0.6339; neighbours 1 Li at 2.94 Å, 4 Sn at 2.95–3.04 Å, 4 K at 3.54–3.92 Å
Sn ×8 at 0.9962 0.8553 0.9442; neighbours 2 Li at 2.86–2.99 Å, 4 Sn at 2.97–3.04 Å, 3 K at 3.76–4.04 Å
Sn ×8 at 0.3851 0.4805 0.0715; neighbours 2 Li at 2.87–3.14 Å, 4 Sn at 2.98–3.02 Å, 3 K at 3.56–4.02 Å
Sn ×8 at 0.1592 0.5231 0.0339; neighbours 2 Li at 2.86–2.90 Å, 4 Sn at 2.97–3.02 Å, 3 K at 3.67–3.88 Å
Volume 228.7 Å³ per formula unit, formation energy -2.06 eV per formula unit

---

### KLuMo2O8
Space group C2/c (No. 15), 48 atoms in the conventional cell
Cell: a = 10.486 Å, b = 10.110 Å, c = 7.596 Å, β = 131.08 °
K ×4 at 0.5000 0.6958 0.7500; neighbours 12 O at 2.70–3.21 Å
Lu ×4 at 0.5000 0.2689 0.7500; neighbours 8 O at 2.21–2.58 Å
Mo ×8 at 0.3028 0.9973 0.7578; neighbours 6 O at 1.75–2.42 Å
O ×8 at 0.3085 0.9163 0.5601; neighbours 2 Mo at 1.75–2.42 Å, 2 K at 2.70 Å
O ×8 at 0.7723 0.1588 0.8790; neighbours 1 Mo at 1.81 Å, 2 Lu at 2.31–2.58 Å, 1 K at 3.14 Å
O ×8 at 0.5249 0.1095 0.9690; neighbours 2 Mo at 1.95–2.09 Å, 1 Lu at 2.21 Å, 1 K at 3.04 Å
O ×8 at 0.1234 0.9219 0.6913; neighbours 1 Mo at 1.77 Å, 1 Lu at 2.24 Å, 2 K at 2.94–3.21 Å
Volume 151.8 Å³ per formula unit, formation energy -30.74 eV per formula unit